# Crystal structures (computed, from a machine-learned potential, ±0.03 eV/atom)

### Ba17Zn8Dy16Pt4O57
Space group I4/m (No. 87), 204 atoms in the conventional cell
Cell: a = 22.799 Å, c = 5.700 Å
Ba ×8; neighbours 10 O at 2.71–3.23 Å
Ba ×8; neighbours 10 O at 2.79–3.28 Å
Ba ×8; neighbours 10 O at 2.70–3.28 Å
Ba ×8; neighbours 9 O at 2.58–3.06 Å
Ba ×2; neighbours 10 O at 2.85–2.90 Å
Dy ×8; neighbours 7 O at 2.29–2.40 Å
Dy ×8; neighbours 7 O at 2.26–2.39 Å
Dy ×8; neighbours 7 O at 2.21–2.49 Å
Dy ×8; neighbours 7 O at 2.27–2.46 Å
Zn ×8; neighbours 5 O at 1.96–2.13 Å
Zn ×8; neighbours 5 O at 1.93–2.11 Å
Pt ×8; neighbours 6 O at 2.02–2.08 Å
O ×16; neighbours 1 Zn at 2.04 Å, 3 Dy at 2.27–2.36 Å, 2 Ba at 3.06–3.28 Å
O ×16; neighbours 1 Pt at 2.02 Å, 2 Dy at 2.21–2.39 Å, 3 Ba at 2.84–3.23 Å
O ×16; neighbours 1 Zn at 2.13 Å, 3 Dy at 2.29–2.40 Å, 2 Ba at 2.90 Å
O ×8; neighbours 1 Zn at 1.93 Å, 5 Ba at 2.58–2.95 Å
O ×8; neighbours 1 Pt at 2.06 Å, 1 Dy at 2.37 Å, 4 Ba at 2.70–2.96 Å
O ×16; neighbours 1 Zn at 2.03 Å, 3 Dy at 2.26–2.34 Å, 2 Ba at 3.15–3.28 Å
O ×16; neighbours 1 Pt at 2.02 Å, 1 Zn at 2.11 Å, 1 Dy at 2.30 Å, 3 Ba at 2.71–2.87 Å
O ×8; neighbours 1 Pt at 2.08 Å, 1 Dy at 2.49 Å, 4 Ba at 2.78–2.85 Å
O ×8; neighbours 1 Zn at 1.96 Å, 1 Dy at 2.46 Å, 4 Ba at 2.61–2.85 Å
O ×2; neighbours 4 Dy at 2.30 Å, 2 Ba at 2.85 Å
Volume 1481.4 Å³ per formula unit, formation energy -2.957 eV/atom
Same arrangement of atoms: Ba17Zn8Y16Pt4O57, Ba17Zn8Er16Pt4O57, Ba17Zn8Ho16Pt4O57, Ba17Zn8Tm16Pt4O57

### Ba13Zn4Dy8Pt4O37
Space group I4/m (No. 87), 132 atoms in the conventional cell
Cell: a = 18.620 Å, c = 5.701 Å
Ba ×8; neighbours 10 O at 2.77–3.34 Å
Ba ×8; neighbours 10 O at 2.72–3.22 Å
Ba ×8; neighbours 9 O at 2.72–3.11 Å
Ba ×2; neighbours 6 O at 2.58–2.85 Å
Dy ×8; neighbours 7 O at 2.25–2.39 Å
Dy ×8; neighbours 7 O at 2.21–2.48 Å
Zn ×8; neighbours 5 O at 1.91–2.12 Å
Pt ×8; neighbours 6 O at 2.01–2.08 Å
O ×8; neighbours 1 Pt at 2.06 Å, 1 Dy at 2.38 Å, 4 Ba at 2.72–2.94 Å
O ×16; neighbours 1 Pt at 2.02 Å, 1 Zn at 2.12 Å, 1 Dy at 2.30 Å, 3 Ba at 2.72–2.89 Å
O ×8; neighbours 1 Pt at 2.08 Å, 1 Dy at 2.48 Å, 4 Ba at 2.79–2.85 Å
O ×16; neighbours 1 Pt at 2.01 Å, 2 Dy at 2.21–2.39 Å, 3 Ba at 2.84–3.22 Å
O ×16; neighbours 1 Zn at 2.03 Å, 3 Dy at 2.25–2.35 Å, 2 Ba at 3.11–3.34 Å
O ×8; neighbours 1 Zn at 1.91 Å, 5 Ba at 2.58–2.92 Å
O ×2; neighbours 6 Ba at 2.81–2.85 Å
Volume 988.3 Å³ per formula unit, formation energy -2.795 eV/atom

### Ba3DyRu2O9
Space group P6_3/mmc (No. 194), 30 atoms in the conventional cell
Cell: a = 5.863 Å, c = 14.434 Å
Ba ×2; neighbours 12 O at 2.93 Å
Ba ×4; neighbours 12 O at 2.87–3.09 Å
Dy ×2; neighbours 6 O at 2.20 Å
Ru ×4; neighbours 6 O at 1.93–2.01 Å, 1 Ru at 2.49 Å
O ×6; neighbours 2 Ru at 2.01 Å, 4 Ba at 2.87–2.93 Å
O ×12; neighbours 1 Ru at 1.93 Å, 1 Dy at 2.20 Å, 4 Ba at 2.93–3.09 Å
Volume 214.8 Å³ per formula unit, formation energy -2.485 eV/atom
Same arrangement of atoms: Ba3SmRu2O9, NaBa3Ru2O9, Ba3CaRu2O9, Ba3Cr2MoO9

### BaDySnSbO6
Space group Pc (No. 7), 20 atoms in the conventional cell
Cell: a = 5.926 Å, b = 5.922 Å, c = 10.110 Å, β = 123.82 °
Ba ×2; neighbours 12 O at 2.81–3.13 Å
Dy ×2; neighbours 6 O at 2.14–2.33 Å
Sn ×2; neighbours 4 O at 2.29–2.34 Å
Sb ×2; neighbours 6 O at 1.94–2.02 Å
O ×2; neighbours 1 Sb at 2.00 Å, 1 Dy at 2.25 Å, 1 Sn at 2.32 Å, 2 Ba at 2.93–3.03 Å
O ×2; neighbours 1 Sb at 1.99 Å, 1 Dy at 2.25 Å, 1 Sn at 2.33 Å, 2 Ba at 2.89–3.08 Å
O ×2; neighbours 1 Sb at 2.00 Å, 1 Dy at 2.33 Å, 1 Sn at 2.34 Å, 2 Ba at 2.82–3.13 Å
O ×2; neighbours 1 Sb at 1.95 Å, 1 Dy at 2.14 Å, 2 Ba at 2.96–3.01 Å
O ×2; neighbours 1 Sb at 2.02 Å, 1 Dy at 2.24 Å, 1 Sn at 2.29 Å, 2 Ba at 2.96–3.13 Å
O ×2; neighbours 1 Sb at 1.94 Å, 1 Dy at 2.23 Å, 2 Ba at 2.81–3.02 Å
Volume 147.4 Å³ per formula unit, formation energy -2.556 eV/atom

### BaDySnSbO6
Space group P2_1 (No. 4), 40 atoms in the conventional cell
Cell: a = 8.410 Å, b = 8.365 Å, c = 8.411 Å, β = 91.34 °
Ba ×2; neighbours 12 O at 2.77–3.28 Å
Ba ×2; neighbours 12 O at 2.70–3.26 Å
Dy ×2; neighbours 6 O at 2.17–2.37 Å
Dy ×2; neighbours 6 O at 2.19–2.31 Å
Sn ×2; neighbours 4 O at 2.26–2.41 Å
Sn ×2; neighbours 5 O at 2.26–2.89 Å
Sb ×2; neighbours 6 O at 1.93–2.08 Å
Sb ×2; neighbours 6 O at 1.96–2.04 Å
O ×2; neighbours 1 Sb at 2.08 Å, 2 Sn at 2.26–2.30 Å, 1 Dy at 2.37 Å, 2 Ba at 3.26–3.28 Å
O ×2; neighbours 1 Sb at 1.98 Å, 1 Dy at 2.22 Å, 1 Sn at 2.41 Å, 2 Ba at 2.88–3.09 Å
O ×2; neighbours 1 Sb at 1.99 Å, 1 Sn at 2.27 Å, 1 Dy at 2.28 Å, 2 Ba at 3.07–3.17 Å
O ×2; neighbours 1 Sb at 1.93 Å, 1 Dy at 2.17 Å, 2 Ba at 2.74–2.86 Å
O ×2; neighbours 1 Sb at 1.96 Å, 1 Dy at 2.19 Å, 2 Ba at 2.88–3.07 Å, 1 Sn at 2.89 Å
O ×2; neighbours 1 Sb at 1.96 Å, 1 Dy at 2.19 Å, 2 Ba at 2.90–3.03 Å
O ×2; neighbours 1 Sb at 1.95 Å, 1 Dy at 2.23 Å, 2 Ba at 2.70–2.83 Å
O ×2; neighbours 1 Sb at 1.96 Å, 1 Dy at 2.17 Å, 2 Ba at 2.77 Å
O ×2; neighbours 1 Sb at 2.02 Å, 1 Dy at 2.26 Å, 1 Sn at 2.33 Å, 2 Ba at 2.90–3.21 Å
O ×2; neighbours 1 Sb at 1.99 Å, 1 Dy at 2.36 Å, 1 Sn at 2.51 Å, 2 Ba at 2.91 Å
O ×2; neighbours 1 Sb at 2.00 Å, 1 Sn at 2.27 Å, 1 Dy at 2.31 Å, 2 Ba at 2.97–3.06 Å
O ×2; neighbours 1 Sb at 2.04 Å, 1 Sn at 2.26 Å, 1 Dy at 2.31 Å, 2 Ba at 2.95 Å
Volume 147.9 Å³ per formula unit, formation energy -2.555 eV/atom

### BaSrDySbO6
Space group P-1 (No. 2), 20 atoms in the conventional cell
Cell: a = 5.886 Å, b = 5.891 Å, c = 8.308 Å, α = 89.90 °, β = 89.85 °, γ = 89.66 °
Ba ×2; neighbours 12 O at 2.76–3.38 Å
Sr ×2; neighbours 12 O at 2.60–3.29 Å
Dy ×1; neighbours 6 O at 2.21–2.23 Å
Dy ×1; neighbours 6 O at 2.21–2.24 Å
Sb ×1; neighbours 6 O at 1.98 Å
Sb ×1; neighbours 6 O at 1.98 Å
O ×2; neighbours 1 Sb at 1.99 Å, 1 Dy at 2.23 Å, 2 Sr at 2.63–3.04 Å, 2 Ba at 2.83–3.34 Å
O ×2; neighbours 1 Sb at 1.98 Å, 1 Dy at 2.21 Å, 2 Ba at 2.78–2.86 Å, 2 Sr at 2.98–3.14 Å
O ×2; neighbours 1 Sb at 1.98 Å, 1 Dy at 2.21 Å, 2 Ba at 2.78–2.90 Å, 2 Sr at 2.95–3.14 Å
O ×2; neighbours 1 Sb at 1.99 Å, 1 Dy at 2.24 Å, 2 Sr at 2.62–2.99 Å, 2 Ba at 2.86–3.38 Å
O ×2; neighbours 1 Sb at 1.98 Å, 1 Dy at 2.23 Å, 2 Sr at 2.60–3.29 Å, 2 Ba at 2.88–3.05 Å
O ×2; neighbours 1 Sb at 1.98 Å, 1 Dy at 2.23 Å, 2 Sr at 2.64–3.27 Å, 2 Ba at 2.76–3.16 Å
Volume 144.0 Å³ per formula unit, formation energy -3.028 eV/atom

---

### BaSrDySbO6
Space group P222 (No. 16), 40 atoms in the conventional cell
Cell: a = 8.310 Å, b = 8.320 Å, c = 8.344 Å
Ba ×1 at 0.0000 0.5000 0.0000
Ba ×1 at 0.5000 0.0000 0.5000
Ba ×1 at 0.5000 0.5000 0.5000
Ba ×1 at 0.5000 0.5000 0.0000
Sr ×1 at 0.0000 0.0000 0.5000
Sr ×1 at 0.5000 0.0000 0.0000
Sr ×1 at 0.0000 0.0000 0.0000
Sr ×1 at 0.0000 0.5000 0.5000
Dy ×4 at 0.7514 0.2488 0.7499
Sb ×4 at 0.2467 0.7522 0.2506
O ×4 at 0.0133 0.7186 0.2769
O ×4 at 0.2739 0.5158 0.2362
O ×4 at 0.2224 0.7695 0.0149
O ×4 at 0.4832 0.7827 0.2253
O ×4 at 0.2133 0.9864 0.2667
O ×4 at 0.2713 0.7402 0.4859
Volume 144.2 Å³ per formula unit, formation energy −3.027 eV/atom

### BaSrDySeO6
Space group F-43m (No. 216), 40 atoms in the conventional cell
Cell: a = 8.233 Å
Ba ×4 at 0.0000 0.0000 0.5000
Sr ×4 at 0.0000 0.0000 0.0000
Dy ×4 at 0.7500 0.2500 0.2500
Se ×4 at 0.7500 0.7500 0.2500
O ×24 at 0.0165 0.2500 0.2500
Volume 139.5 Å³ per formula unit, formation energy −2.505 eV/atom

### BaSrDyVO6
Space group F-43m (No. 216), 40 atoms in the conventional cell
Cell: a = 8.166 Å
Ba ×4 at 0.7500 0.2500 0.7500
Sr ×4 at 0.2500 0.2500 0.7500
Dy ×4 at 0.0000 0.5000 0.0000
V ×4 at 0.0000 0.5000 0.5000
O ×24 at 0.7699 0.5000 0.5000
Volume 136.1 Å³ per formula unit, formation energy −3.166 eV/atom

### BaSrDyWO6
Space group P-1 (No. 2), 20 atoms in the conventional cell
Cell: a = 5.855 Å, b = 5.858 Å, c = 8.351 Å, α = 89.67 °, β = 89.97 °, γ = 89.80 °
Ba ×2 at 0.4879 0.4946 0.2485
Sr ×2 at 0.9820 0.9935 0.2516
Dy ×1 at 0.0000 0.5000 0.0000
Dy ×1 at 0.5000 0.0000 0.5000
W ×1 at 0.5000 0.0000 0.0000
W ×1 at 0.0000 0.5000 0.5000
O ×2 at 0.7619 0.8039 0.9635
O ×2 at 0.7399 0.3001 0.4901
O ×2 at 0.7098 0.2645 0.0094
O ×2 at 0.7998 0.7729 0.5369
O ×2 at 0.5397 0.9638 0.2364
O ×2 at 0.9785 0.5543 0.2635
Volume 143.2 Å³ per formula unit, formation energy −3.113 eV/atom

### BaSrDyWO6
Space group F-43m (No. 216), 40 atoms in the conventional cell
Cell: a = 8.329 Å
Ba ×4 at 0.2500 0.7500 0.7500
Sr ×4 at 0.2500 0.7500 0.2500
Dy ×4 at 0.5000 0.0000 0.0000
W ×4 at 0.0000 0.0000 0.0000
O ×24 at 0.7650 0.0000 0.0000
Volume 144.4 Å³ per formula unit, formation energy −3.097 eV/atom

### BaSrDyWO6
Space group P2 (No. 3), 40 atoms in the conventional cell
Cell: a = 8.267 Å, b = 8.357 Å, c = 8.282 Å, β = 90.03 °
Ba ×1 at 0.5000 0.0095 0.5000
Ba ×1 at 0.0000 0.4863 0.0000
Ba ×1 at 0.0000 0.9906 0.0000
Ba ×1 at 0.5000 0.5008 0.0000
Sr ×1 at 0.0000 0.4926 0.5000
Sr ×1 at 0.5000 0.9972 0.0000
Sr ×1 at 0.5000 0.5198 0.5000
Sr ×1 at 0.0000 0.0009 0.5000
Dy ×2 at 0.2520 0.2501 0.2518
Dy ×2 at 0.2478 0.7497 0.7492
W ×2 at 0.7494 0.7508 0.7473
W ×2 at 0.7500 0.2491 0.2530
O ×2 at 0.7183 0.7663 0.5171
O ×2 at 0.7927 0.2234 0.4876
O ×2 at 0.7209 0.9860 0.7713
O ×2 at 0.2786 0.0145 0.7704
O ×2 at 0.5125 0.7255 0.7723
O ×2 at 0.4788 0.2812 0.7072
O ×2 at 0.7774 0.7310 0.9794
O ×2 at 0.7166 0.2647 0.0150
O ×2 at 0.7749 0.5140 0.7253
O ×2 at 0.2229 0.4861 0.7257
O ×2 at 0.9851 0.7809 0.7149
O ×2 at 0.0184 0.2278 0.7805
Volume 143.1 Å³ per formula unit, formation energy −3.114 eV/atom

### BaTb2DyO6
Space group P-1 (No. 2), 20 atoms in the conventional cell
Cell: a = 5.867 Å, b = 6.049 Å, c = 8.417 Å, α = 89.79 °, β = 89.70 °, γ = 89.55 °
Ba ×2 at 0.9936 0.9563 0.7507
Tb ×1 at 0.0000 0.5000 0.0000
Tb ×1 at 0.5000 0.0000 0.0000
Tb ×1 at 0.0000 0.5000 0.5000
Tb ×1 at 0.5000 0.0000 0.5000
Dy ×2 at 0.4762 0.5532 0.2495
O ×2 at 0.5858 0.9176 0.2446
O ×2 at 0.1489 0.5178 0.7445
O ×2 at 0.7860 0.2086 0.9482
O ×2 at 0.3206 0.3107 0.0720
O ×2 at 0.2120 0.7760 0.4384
O ×2 at 0.6938 0.6865 0.5740
Volume 149.4 Å³ per formula unit, formation energy −3.514 eV/atom

### BaTb2DyO6
Space group P1 (No. 1), 10 atoms in the conventional cell
Cell: a = 4.286 Å, b = 5.984 Å, c = 6.060 Å, α = 90.99 °, β = 91.85 °, γ = 92.66 °
Ba ×1 at 0.5179 0.9917 0.9963
Tb ×1 at 0.0008 0.9987 0.5009
Tb ×1 at 0.0057 0.5001 0.9864
Dy ×1 at 0.5570 0.4480 0.4336
O ×1 at 0.5077 0.0758 0.4786
O ×1 at 0.5107 0.4756 0.0758
O ×1 at 0.0173 0.3321 0.3392
O ×1 at 0.8499 0.6865 0.6747
O ×1 at 0.0120 0.8148 0.2022
O ×1 at 0.0210 0.1766 0.8123
Volume 155.1 Å³ per formula unit, formation energy −3.455 eV/atom